# Mixtures of solids and their lowest-energy products at 0 K (computed, from a machine-learned potential)

Co2S3 + 2 Ho = 2 Co + Ho2S3   -9.38 ± 0.2 eV
Tb2O3 + Pb: no products of lower energy found
BeS + In2S3: no products of lower energy found
Li2Se + Hg: no products of lower energy found
EuSe + Gd: no products of lower energy found
USe3 + 3 Ba = U + 3 BaSe   -9.37 ± 0.3 eV

Tb2O3 + 2 ZrO2 -> Tb2Zr2O7
Formation energies (eV): Tb2O3 -19.27; ZrO2 -11.40; Tb2Zr2O7 -42.10.
ΔE = 1×(-42.10) − 1×(-19.27) − 2×(-11.40) = -0.03 ± 0.18 eV

3 Ag2Se + As2Se3 -> 2 Ag3AsSe3
Formation energies (eV): Ag2Se -0.429; As2Se3 -0.705; Ag3AsSe3 -1.106.
ΔE = 2×(-1.106) − 3×(-0.429) − 1×(-0.705) ≈ -0.22 ± 0.4 eV

CuBr2 + TcBr4: no products of lower energy found

3 HgI2 + 2 Ho -> 3 Hg + 2 HoI3
Formation energies (eV): HgI2 -1.09; Ho 0.00; Hg 0.00; HoI3 -6.02.
ΔE = 3×(0.00) + 2×(-6.02) − 3×(-1.09) − 2×(0.00) = -8.77 ± 0.2 eV

Tl2O3 + 3 Ni -> 2 Tl + 3 NiO
Formation energies (eV): Tl2O3 -4.24; Ni 0.00; Tl 0.00; NiO -2.46.
ΔE = 2×(0.00) + 3×(-2.46) − 1×(-4.24) − 3×(0.00) = -3.14 ± 0.16 eV

KI + Sn: no products of lower energy found

Ag2Se + Rh2Se3 -> 2 Ag + 2 RhSe2
Formation energies (eV): Ag2Se -0.4293; Rh2Se3 -2.5296; Ag 0.0000; RhSe2 -1.5125.
ΔE = 2×(0.0000) + 2×(-1.5125) − 1×(-0.4293) − 1×(-2.5296) ≈ -0.07 ± 0.3 eV

Lu2O3 + Bi: no products of lower energy found